Crystal structures of La2Ni7 (calculated, ±7 meV/atom)

1) R-3m, 134.6 Å³ per formula unit, energy above the lowest 0 meV/atom
   La: 18 Ni at 2.91–3.29 Å, 8 La at 3.53–5.04 Å
   La: 12 Ni at 2.89–3.23 Å, 10 La at 3.26–5.04 Å
   Ni: 6 Ni at 2.59 Å, 6 La at 3.00 Å
   Ni: 9 Ni at 2.45–2.91 Å, 3 La at 2.91 Å
   Ni: 9 Ni at 2.46–2.91 Å, 3 La at 2.91 Å
   Ni: 8 Ni at 2.46–2.52 Å, 4 La at 3.13 Å
   Ni: 7 Ni at 2.45–2.59 Å, 5 La at 2.89–3.29 Å
2) P6_3/mmc, 134.6 Å³ per formula unit, energy above the lowest 0 meV/atom
   La: 18 Ni at 2.91–3.29 Å, 8 La at 3.53–5.04 Å
   La: 12 Ni at 2.89–3.23 Å, 10 La at 3.26–5.04 Å
   Ni: 7 Ni at 2.45–2.59 Å, 5 La at 2.89–3.29 Å
   Ni: 6 Ni at 2.59 Å, 6 La at 3.00 Å
   Ni: 9 Ni at 2.46–2.91 Å, 3 La at 2.91 Å
   Ni: 9 Ni at 2.45–2.91 Å, 3 La at 2.91 Å
   Ni: 8 Ni at 2.47–2.52 Å, 4 La at 3.13 Å

* * *

Crystal structures of La2Pt2O7 (±1.7 kcal/mol)

a) Fd-3m, 144.2 Å³ per formula unit, energy above the lowest 0.0 kcal/mol; a = 10.488 Å
   La: 8 O at 2.27–2.56 Å
   Pt: 6 O at 2.04 Å
   O: 0 to 2 Pt at 2.04 Å, 2 to 4 La at 2.27–2.56 Å
b) P2_1, 143.8 Å³ per formula unit, energy above the lowest 23.2 kcal/mol; a = 7.846 Å, b = 5.594 Å, c = 13.245 Å, β = 98.4 °
   La: 7 to 10 O at 2.34–3.23 Å
   Pt: 6 O at 1.94–2.11 Å
   O: 1 to 2 Pt at 1.94–2.11 Å, 2 to 3 La at 2.34–3.23 Å

* * *

Crystal structures of La2S3 (±3 kJ/mol)

1) Pnma, 123.1 Å³ per formula unit, relative energy 0.0 kJ/mol; a = 7.555 Å, b = 4.128 Å, c = 15.791 Å
   La (0.645, 0.750, 0.296): 8 S at 2.87–3.12 Å
   La (0.265, 0.750, 0.956): 7 S at 2.87–3.06 Å
   S (0.872, 0.750, 0.933): 5 La at 2.90–3.00 Å
   S (0.645, 0.750, 0.720): 5 La at 2.87–3.02 Å
   S (0.991, 0.250, 0.610): 5 La at 2.87–3.12 Å
2) I-42d, 122.7 Å³ per formula unit, relative energy 8.2 kJ/mol; a = 8.692 Å, c = 25.979 Å
   La (0.000, 0.000, 0.665): 8 S at 2.89–3.08 Å
   La (0.380, 0.750, 0.625): 8 S at 2.91–3.14 Å
   La (0.259, 0.139, 0.539): 8 S at 2.87–3.25 Å
   S (0.681, 0.926, 0.645): 5 La at 2.87–3.08 Å
   S (0.072, 0.675, 0.683): 6 La at 2.91–3.25 Å
   S (0.668, 0.919, 0.984): 5 La at 2.88–3.08 Å